Relaxed crystal structure (calculated, machine-learned potential, ±0.03 eV per atom)

Li9Co5Mn2O16
Space group P1 (No. 1), 32 atoms in the conventional cell
Cell: a = 4.938 Å, b = 5.611 Å, c = 9.716 Å, α = 90.06 °, β = 99.19 °, γ = 106.38 °
Li ×1 at 0.5028 0.1268 0.8710; neighbours 6 O at 1.99–2.11 Å
Li ×1 at 0.4946 0.6228 0.8715; neighbours 6 O at 2.05–2.12 Å
Li ×1 at 0.4984 0.3758 0.6195; neighbours 6 O at 1.94–2.13 Å
Li ×1 at 0.5028 0.8736 0.6213; neighbours 6 O at 2.05–2.11 Å
Li ×1 at 0.4973 0.6152 0.3745; neighbours 6 O at 1.97–2.12 Å
Li ×1 at 0.5062 0.1373 0.3727; neighbours 6 O at 2.03–2.14 Å
Li ×1 at 0.5020 0.8797 0.1332; neighbours 6 O at 1.96–2.17 Å
Li ×1 at 0.4953 0.3713 0.1359; neighbours 6 O at 2.01–2.16 Å
Li ×1 at 0.0033 0.2522 0.2549; neighbours 6 O at 1.98–2.09 Å
Mn ×1 at 0.9991 0.0057 0.0023; neighbours 6 O at 1.85–1.94 Å
Mn ×1 at 0.9977 0.7463 0.2532; neighbours 6 O at 1.87–1.95 Å
Co ×1 at 0.9985 0.4999 0.0007; neighbours 6 O at 1.90–1.93 Å
Co ×1 at 0.0001 0.2499 0.7491; neighbours 6 O at 1.89–1.94 Å
Co ×1 at 0.9996 0.7491 0.7489; neighbours 6 O at 1.89–1.92 Å
Co ×1 at 0.0018 0.4975 0.4991; neighbours 6 O at 1.89–1.94 Å
Co ×1 at 0.0024 0.0016 0.4990; neighbours 6 O at 1.89–1.93 Å
O ×1 at 0.2180 0.8057 0.9339; neighbours 2 Co at 1.92 Å, 1 Mn at 1.94 Å, 3 Li at 2.08–2.17 Å
O ×1 at 0.2194 0.3050 0.9359; neighbours 1 Mn at 1.90 Å, 2 Co at 1.92–1.94 Å, 3 Li at 2.08–2.15 Å
O ×1 at 0.2191 0.0533 0.6857; neighbours 3 Co at 1.91–1.93 Å, 3 Li at 2.06–2.11 Å
O ×1 at 0.2176 0.5538 0.6853; neighbours 3 Co at 1.90–1.92 Å, 3 Li at 2.05–2.11 Å
O ×1 at 0.2312 0.3063 0.4451; neighbours 2 Co at 1.89 Å, 4 Li at 1.94–2.07 Å
O ×1 at 0.2221 0.8045 0.4331; neighbours 1 Mn at 1.89 Å, 2 Co at 1.93 Å, 3 Li at 2.07–2.14 Å
O ×1 at 0.2248 0.5701 0.1813; neighbours 1 Mn at 1.90 Å, 1 Co at 1.90 Å, 4 Li at 1.99–2.10 Å
O ×1 at 0.2255 0.0458 0.1785; neighbours 2 Mn at 1.86–1.95 Å, 4 Li at 1.96–2.12 Å
O ×1 at 0.7813 0.4456 0.8146; neighbours 3 Co at 1.91 Å, 3 Li at 2.06–2.13 Å
O ×1 at 0.7789 0.9434 0.8151; neighbours 2 Co at 1.92 Å, 1 Mn at 1.94 Å, 3 Li at 2.06–2.11 Å
O ×1 at 0.7828 0.6956 0.5668; neighbours 3 Co at 1.89–1.94 Å, 3 Li at 2.05–2.12 Å
O ×1 at 0.7862 0.1956 0.5661; neighbours 3 Co at 1.89 Å, 3 Li at 2.08–2.11 Å
O ×1 at 0.7730 0.9291 0.3177; neighbours 1 Mn at 1.88 Å, 1 Co at 1.91 Å, 4 Li at 2.00–2.12 Å
O ×1 at 0.7717 0.4553 0.3166; neighbours 1 Mn at 1.87 Å, 1 Co at 1.92 Å, 4 Li at 1.97–2.03 Å
O ×1 at 0.7696 0.1890 0.0524; neighbours 1 Mn at 1.85 Å, 1 Co at 1.91 Å, 4 Li at 1.99–2.16 Å
O ×1 at 0.7767 0.6973 0.0648; neighbours 2 Mn at 1.93–1.95 Å, 1 Co at 1.93 Å, 3 Li at 2.10–2.15 Å
Volume 254.7 Å³ per formula unit, formation energy -61.16 eV per formula unit